## Mixtures of solids and their lowest-energy products at 0 K (calculated, machine-learned potential)

TiO2 + HfO2: no products of lower energy found

FeCl3 + Tb -> Fe + TbCl3
Formation energies (kcal/mol): FeCl3 -98; Tb 0; Fe 0; TbCl3 -242.
ΔE = 1×(0) + 1×(-242) − 1×(-98) − 1×(0) = -144 ± 2 kcal/mol

PtO2 + Gd2O3: no products of lower energy found

ErCl3 + SnCl4: no products of lower energy found

* * *

CCl3 + PaCl5: no products of lower energy found

PrI3 + Hg: no products of lower energy found

ZrS2 + TiS2: no products of lower energy found

3 MnSe + 2 Dy ⟶ 3 Mn + Dy2Se3
Formation energies (kcal/mol): MnSe -44; Dy 0; Mn 0; Dy2Se3 -250.
ΔE = 3×(0) + 1×(-250) − 3×(-44) − 2×(0) = -118 ± 7 kcal/mol